Relaxed crystal structures (calculated, ±3 kJ/mol per atom)

### CaMgC2O6
Space group C2 (No. 5), 40 atoms in the conventional cell
Cell: a = 11.037 Å, b = 4.749 Å, c = 8.305 Å, β = 105.28 °
Ca ×4 at 0.6246 0.0976 0.8699; neighbours 7 O at 2.29–2.96 Å
Mg ×4 at 0.6279 0.6264 0.3815; neighbours 6 O at 2.04–2.22 Å
C ×4 at 0.7478 0.6305 0.7366; neighbours 3 O at 1.28 Å
C ×2 at 0.5000 0.6134 0.0000; neighbours 3 O at 1.27–1.29 Å
C ×2 at 0.5000 0.1354 0.5000; neighbours 3 O at 1.28–1.30 Å
O ×4 at 0.7686 0.0249 0.1285; neighbours 1 C at 1.28 Å, 3 Ca at 2.34–2.96 Å
O ×4 at 0.7472 0.4742 0.6103; neighbours 1 C at 1.28 Å, 2 Mg at 2.13 Å
O ×2 at 0.5000 0.3465 0.0000; neighbours 1 C at 1.27 Å, 2 Ca at 2.29 Å
O ×2 at 0.5000 0.8612 0.5000; neighbours 1 C at 1.30 Å, 2 Mg at 2.22 Å
O ×4 at 0.4858 0.2691 0.6272; neighbours 1 C at 1.28 Å, 1 Mg at 2.10 Å, 1 Ca at 2.33 Å
O ×4 at 0.5262 0.7514 0.1386; neighbours 1 C at 1.29 Å, 1 Mg at 2.12 Å, 1 Ca at 2.33 Å
O ×4 at 0.7592 0.8975 0.7283; neighbours 1 C at 1.28 Å, 1 Mg at 2.04 Å, 1 Ca at 2.33 Å
Volume 105.0 Å³ per formula unit, formation energy -2326 kJ/mol

---

### CaMgC2O6
Space group P2/c (No. 13), 20 atoms in the conventional cell
Cell: a = 5.990 Å, b = 4.807 Å, c = 7.766 Å, β = 107.53 °
Ca ×2 at 0.5000 0.0000 0.0000; neighbours 6 O at 2.25–2.34 Å
Mg ×2 at 0.0000 0.5000 0.5000; neighbours 6 O at 2.07–2.29 Å
C ×2 at 0.0000 0.9800 0.7500; neighbours 3 O at 1.29 Å
C ×2 at 0.5000 0.5013 0.2500; neighbours 3 O at 1.27–1.28 Å
O ×4 at 0.1153 0.8448 0.8916; neighbours 1 C at 1.29 Å, 1 Mg at 2.07 Å, 1 Ca at 2.33 Å
O ×4 at 0.6535 0.3683 0.3742; neighbours 1 C at 1.28 Å, 1 Mg at 2.11 Å, 1 Ca at 2.34 Å
O ×2 at 0.5000 0.2347 0.7500; neighbours 1 C at 1.27 Å, 2 Ca at 2.25 Å
O ×2 at 0.0000 0.7519 0.2500; neighbours 1 C at 1.29 Å, 2 Mg at 2.29 Å
Volume 106.6 Å³ per formula unit, formation energy -2315 kJ/mol

---

### CaMgC2O6
Space group P-1 (No. 2), 30 atoms in the conventional cell
Cell: a = 4.800 Å, b = 5.963 Å, c = 11.229 Å, α = 91.23 °, β = 102.17 °, γ = 91.28 °
Ca ×2 at 0.3089 0.1545 0.6457; neighbours 8 O at 2.31–2.90 Å
Ca ×1 at 0.5000 0.0000 0.0000; neighbours 6 O at 2.30–2.38 Å
Mg ×1 at 0.0000 0.5000 0.0000; neighbours 6 O at 2.08–2.18 Å
Mg ×2 at 0.8559 0.6607 0.6813; neighbours 6 O at 2.07–2.13 Å
C ×2 at 0.5832 0.4239 0.1655; neighbours 3 O at 1.28 Å
C ×2 at 0.9068 0.0852 0.8338; neighbours 3 O at 1.27 Å
C ×2 at 0.2800 0.7301 0.5077; neighbours 3 O at 1.28 Å
O ×2 at 0.3078 0.6370 0.4074; neighbours 1 C at 1.28 Å, 1 Mg at 2.07 Å, 1 Ca at 2.38 Å
O ×2 at 0.6782 0.3548 0.0734; neighbours 1 C at 1.28 Å, 1 Mg at 2.08 Å, 1 Ca at 2.33 Å
O ×2 at 0.0151 0.9710 0.7571; neighbours 1 C at 1.29 Å, 1 Mg at 2.08 Å, 1 Ca at 2.34 Å
O ×2 at 0.0319 0.7570 0.5304; neighbours 1 C at 1.28 Å, 1 Mg at 2.13 Å, 2 Ca at 2.36–2.84 Å
O ×2 at 0.3130 0.4151 0.1628; neighbours 1 C at 1.29 Å, 2 Mg at 2.13–2.18 Å
O ×2 at 0.6376 0.0891 0.8227; neighbours 1 C at 1.27 Å, 2 Ca at 2.30 Å
O ×2 at 0.5003 0.1853 0.4180; neighbours 1 C at 1.28 Å, 1 Mg at 2.08 Å, 2 Ca at 2.40–2.90 Å
O ×2 at 0.9279 0.8084 0.0771; neighbours 1 C at 1.28 Å, 1 Mg at 2.08 Å, 1 Ca at 2.38 Å
O ×2 at 0.2406 0.5026 0.7387; neighbours 1 C at 1.28 Å, 1 Mg at 2.08 Å, 1 Ca at 2.36 Å
Volume 104.7 Å³ per formula unit, formation energy -2337 kJ/mol

---

### CaMgC2O6
Space group P-1 (No. 2), 30 atoms in the conventional cell
Cell: a = 4.769 Å, b = 5.989 Å, c = 12.271 Å, α = 81.00 °, β = 89.96 °, γ = 66.56 °
Ca ×1 at 0.0000 0.0000 0.0000; neighbours 6 O at 2.28–2.35 Å
Ca ×2 at 0.6827 0.6783 0.8230; neighbours 7 O at 2.28–3.05 Å
Mg ×2 at 0.6726 0.6611 0.3425; neighbours 6 O at 2.06–2.19 Å
Mg ×1 at 0.0000 0.0000 0.5000; neighbours 6 O at 2.11–2.23 Å
C ×2 at 0.6536 0.6693 0.0939; neighbours 3 O at 1.27 Å
C ×2 at 0.3385 0.3352 0.4222; neighbours 3 O at 1.28–1.30 Å
C ×2 at 0.9872 0.0158 0.7362; neighbours 3 O at 1.28 Å
O ×2 at 0.1554 0.9032 0.8257; neighbours 1 C at 1.28 Å, 3 Ca at 2.34–3.05 Å
O ×2 at 0.8197 0.6060 0.1850; neighbours 1 C at 1.29 Å, 1 Mg at 2.09 Å, 1 Ca at 2.32 Å
O ×2 at 0.5157 0.2360 0.5107; neighbours 1 C at 1.28 Å, 2 Mg at 2.08–2.19 Å
O ×2 at 0.7487 0.7457 0.0036; neighbours 1 C at 1.28 Å, 2 Ca at 2.28–2.36 Å
O ×2 at 0.4287 0.4381 0.3386; neighbours 1 C at 1.28 Å, 1 Mg at 2.10 Å, 1 Ca at 2.33 Å
O ×2 at 0.1005 0.0926 0.6502; neighbours 1 C at 1.29 Å, 2 Mg at 2.11–2.16 Å
O ×2 at 0.6066 0.3426 0.9083; neighbours 1 C at 1.27 Å, 2 Ca at 2.28 Å
O ×2 at 0.2924 0.9574 0.2670; neighbours 1 C at 1.28 Å, 1 Mg at 2.06 Å, 1 Ca at 2.33 Å
O ×2 at 0.9303 0.6699 0.5834; neighbours 1 C at 1.30 Å, 2 Mg at 2.19–2.23 Å
Volume 105.6 Å³ per formula unit, formation energy -2322 kJ/mol

---

### CaMg2C3O9
Space group Cc (No. 9), 60 atoms in the conventional cell
Cell: a = 8.177 Å, b = 14.173 Å, c = 5.893 Å, β = 117.60 °
Ca ×4 at 0.2617 0.5823 0.4998; neighbours 7 O at 2.27–3.08 Å
Mg ×4 at 0.7462 0.7494 0.4948; neighbours 6 O at 2.07–2.17 Å
Mg ×4 at 0.7549 0.4181 0.5076; neighbours 6 O at 2.06–2.25 Å
C ×4 at 0.9960 0.2521 0.7464; neighbours 3 O at 1.28–1.29 Å
C ×4 at 0.5134 0.4121 0.7567; neighbours 3 O at 1.28 Å
C ×4 at 0.9879 0.5878 0.7464; neighbours 3 O at 1.27 Å
O ×4 at 0.6293 0.7046 0.7417; neighbours 1 C at 1.29 Å, 2 Mg at 2.17–2.25 Å
O ×4 at 0.6502 0.3693 0.7535; neighbours 1 C at 1.28 Å, 2 Mg at 2.11 Å
O ×4 at 0.1196 0.5421 0.7395; neighbours 1 C at 1.27 Å, 2 Ca at 2.27 Å
O ×4 at 0.3665 0.3672 0.7164; neighbours 1 C at 1.28 Å, 1 Mg at 2.07 Å, 1 Ca at 2.32 Å
O ×4 at 0.8533 0.5422 0.7509; neighbours 1 C at 1.29 Å, 2 Mg at 2.09–2.17 Å
O ×4 at 0.3688 0.7088 0.7724; neighbours 1 C at 1.28 Å, 1 Mg at 2.07 Å, 1 Ca at 2.29 Å
O ×4 at 0.9909 0.3215 0.2477; neighbours 1 C at 1.29 Å, 2 Mg at 2.11–2.17 Å
O ×4 at 0.5203 0.4990 0.3031; neighbours 1 C at 1.29 Å, 1 Mg at 2.07 Å, 2 Ca at 2.34–3.08 Å
O ×4 at 0.9909 0.6581 0.2231; neighbours 1 C at 1.28 Å, 1 Mg at 2.06 Å, 1 Ca at 2.32 Å
Volume 151.3 Å³ per formula unit, formation energy -3438 kJ/mol

---

### CaMg6CO8
Space group C2 (No. 5), 32 atoms in the conventional cell
Cell: a = 5.909 Å, b = 5.788 Å, c = 9.815 Å, β = 93.09 °
Ca ×2 at 0.5000 0.5560 0.5000; neighbours 6 O at 2.23–2.68 Å
Mg ×2 at 0.5000 0.5011 0.0000; neighbours 6 O at 2.07–2.25 Å
Mg ×2 at 0.5000 0.9988 0.0000; neighbours 6 O at 2.06 Å
Mg ×4 at 0.7338 0.7521 0.7941; neighbours 5 O at 2.03–2.09 Å
Mg ×4 at 0.2724 0.2466 0.2268; neighbours 6 O at 2.07–2.21 Å
C ×2 at 0.5000 0.0610 0.5000; neighbours 2 O at 1.31 Å
O ×4 at 0.9833 0.0025 0.7702; neighbours 5 Mg at 2.07–2.25 Å, 1 Ca at 2.68 Å
O ×4 at 0.4783 0.9976 0.7903; neighbours 5 Mg at 2.06–2.08 Å
O ×4 at 0.3365 0.1931 0.4476; neighbours 1 C at 1.31 Å, 1 Mg at 2.20 Å, 2 Ca at 2.23–2.36 Å
O ×4 at 0.2513 0.2498 0.0017; neighbours 6 Mg at 2.03–2.21 Å
Volume 167.6 Å³ per formula unit, formation energy -4147 kJ/mol

Relaxed crystal structure (±0.7 kcal/mol per atom)

Ca15MgC16O48
Space group R-3 (No. 148), 240 atoms in the conventional cell
Cell: a = 9.919 Å, c = 33.578 Å
Ca ×6 at 0.6667 0.3333 0.0827; neighbours 6 O at 2.34–2.40 Å
Ca ×18 at 0.4984 0.4922 0.2516; neighbours 6 O at 2.33–2.40 Å
Ca ×9 at 0.8333 0.1667 0.1667; neighbours 6 O at 2.33 Å
Ca ×9 at 0.0000 0.5000 0.0000; neighbours 6 O at 2.32–2.34 Å
Ca ×3 at 0.3333 0.6667 0.1667; neighbours 6 O at 2.37 Å
Mg ×3 at 0.6667 0.3333 0.3333; neighbours 6 O at 2.13 Å
C ×6 at 0.3333 0.6667 0.2933; neighbours 3 O at 1.28 Å
C ×18 at 0.4982 0.5002 0.1251; neighbours 3 O at 1.28 Å
C ×18 at 0.3424 0.1699 0.2930; neighbours 3 O at 1.28 Å
C ×6 at 0.0000 0.0000 0.1225; neighbours 3 O at 1.28 Å
O ×18 at 0.8698 0.4964 0.1256; neighbours 1 C at 1.28 Å, 2 Ca at 2.34 Å
O ×18 at 0.7042 0.6683 0.2917; neighbours 1 C at 1.28 Å, 2 Ca at 2.32–2.34 Å
O ×18 at 0.7058 0.1816 0.2966; neighbours 1 C at 1.29 Å, 1 Mg at 2.13 Å, 1 Ca at 2.40 Å
O ×18 at 0.8770 0.0117 0.1222; neighbours 1 C at 1.28 Å, 2 Ca at 2.33–2.35 Å
O ×18 at 0.2007 0.6596 0.2936; neighbours 1 C at 1.28 Å, 2 Ca at 2.33 Å
O ×18 at 0.3669 0.4957 0.1238; neighbours 1 C at 1.28 Å, 2 Ca at 2.36 Å
O ×18 at 0.3683 0.9936 0.1262; neighbours 1 C at 1.28 Å, 2 Ca at 2.34 Å
O ×18 at 0.2185 0.1802 0.2899; neighbours 1 C at 1.29 Å, 2 Ca at 2.34–2.40 Å
Volume 953.6 Å³ per formula unit, formation energy -4638 kcal/mol